Relaxed crystal structures (calculated, machine-learned potential, ±0.7 kcal/mol per atom)

Li5Ni3FeO8
Space group Cmc2_1 (No. 36), 68 atoms in the conventional cell
Cell: a = 5.872 Å, b = 9.981 Å, c = 9.519 Å
Li ×4 at 0.0000 0.6829 0.4384; neighbours 6 O at 1.89–2.36 Å
Li ×4 at 0.0000 0.8321 0.2272; neighbours 6 O at 1.99–2.18 Å
Li ×8 at 0.2038 0.8939 0.4497; neighbours 6 O at 1.90–2.46 Å
Li ×4 at 0.5000 0.9919 0.5145; neighbours 4 O at 1.80–1.90 Å
Fe ×4 at 0.0000 0.8444 0.9703; neighbours 6 O at 1.97–2.06 Å
Ni ×4 at 0.0000 0.6659 0.7150; neighbours 6 O at 2.01–2.10 Å
Ni ×8 at 0.2459 0.9151 0.7132; neighbours 6 O at 1.90–2.16 Å
O ×4 at 0.0000 0.6776 0.0805; neighbours 4 Li at 1.80–2.26 Å, 1 Fe at 1.97 Å, 2 Ni at 2.16 Å
O ×8 at 0.2393 0.7645 0.8360; neighbours 3 Li at 1.89–2.08 Å, 2 Ni at 1.90–2.07 Å, 1 Fe at 2.06 Å
O ×8 at 0.2501 0.9301 0.0929; neighbours 4 Li at 1.82–2.36 Å, 2 Ni at 1.92–2.10 Å, 1 Fe at 2.06 Å
O ×4 at 0.0000 0.8390 0.6066; neighbours 3 Ni at 1.92–2.01 Å, 3 Li at 1.99–2.23 Å
O ×4 at 0.0000 0.0010 0.8410; neighbours 3 Li at 1.90–1.99 Å, 1 Fe at 1.99 Å, 2 Ni at 2.07 Å
O ×4 at 0.5000 0.0135 0.3163; neighbours 4 Li at 1.90–2.46 Å, 3 Ni at 1.92–2.03 Å
Volume 139.5 Å³ per formula unit, formation energy -645 kcal/mol

LiNiFeO4
Space group C2/m (No. 12), 28 atoms in the conventional cell
Cell: a = 10.031 Å, b = 5.602 Å, c = 5.705 Å, β = 123.80 °
Li ×2 at 0.5000 0.0000 0.5000; neighbours 6 O at 2.02–2.11 Å
Li ×2 at 0.5000 0.0000 0.0000; neighbours 6 O at 2.07–2.12 Å
Fe ×4 at 0.2500 0.2500 0.5000; neighbours 6 O at 1.87 Å
Ni ×2 at 0.5000 0.5000 0.5000; neighbours 6 O at 1.90–2.12 Å
Ni ×2 at 0.5000 0.5000 0.0000; neighbours 6 O at 2.01–2.08 Å
O ×8 at 0.4736 0.2650 0.7110; neighbours 1 Fe at 1.87 Å, 2 Ni at 1.90–2.01 Å, 2 Li at 2.02–2.12 Å
O ×4 at 0.2524 0.5000 0.7196; neighbours 2 Fe at 1.87 Å, 1 Ni at 2.08 Å, 1 Li at 2.11 Å
O ×4 at 0.2534 0.0000 0.7210; neighbours 2 Fe at 1.87 Å, 1 Li at 2.07 Å, 1 Ni at 2.12 Å
Volume 66.6 Å³ per formula unit, formation energy -228 kcal/mol

* * *

Li6NiFe5O12
Space group C2 (No. 5), 48 atoms in the conventional cell
Cell: a = 5.016 Å, b = 8.688 Å, c = 9.930 Å, β = 99.69 °
Li ×4 at 0.4165 0.4998 0.7497; neighbours 6 O at 2.13–2.20 Å
Li ×4 at 0.5847 0.1667 0.2537; neighbours 6 O at 2.11 Å
Li ×4 at 0.0857 0.3333 0.2577; neighbours 6 O at 2.09–2.20 Å
Fe ×2 at 0.5000 0.0001 0.5000; neighbours 6 O at 2.01 Å
Fe ×2 at 0.5000 0.3334 0.5000; neighbours 6 O at 2.01 Å
Fe ×2 at 0.0000 0.1662 0.5000; neighbours 6 O at 2.01 Å
Fe ×2 at 0.5000 0.1666 0.0000; neighbours 6 O at 1.94 Å
Fe ×2 at 0.0000 0.3333 0.0000; neighbours 6 O at 2.02 Å
Ni ×2 at 0.5000 0.4999 0.0000; neighbours 6 O at 2.06 Å
O ×4 at 0.2955 0.4995 0.3857; neighbours 3 Fe at 2.01 Å, 3 Li at 2.09–2.13 Å
O ×4 at 0.6261 0.3238 0.8870; neighbours 2 Fe at 1.94–2.02 Å, 1 Ni at 2.06 Å, 3 Li at 2.11–2.20 Å
O ×4 at 0.1448 0.1699 0.8871; neighbours 2 Fe at 1.94–2.02 Å, 1 Ni at 2.06 Å, 3 Li at 2.11–2.20 Å
O ×4 at 0.7054 0.1667 0.6140; neighbours 3 Fe at 2.01 Å, 3 Li at 2.09–2.14 Å
O ×4 at 0.2042 0.3336 0.6142; neighbours 3 Fe at 2.01 Å, 3 Li at 2.09–2.13 Å
O ×4 at 0.6164 0.0061 0.8870; neighbours 2 Fe at 1.94–2.02 Å, 1 Ni at 2.06 Å, 3 Li at 2.11–2.20 Å
Volume 213.3 Å³ per formula unit, formation energy -1019 kcal/mol

---

Li2NiFe2O6
Space group C2/m (No. 12), 66 atoms in the conventional cell
Cell: a = 12.822 Å, b = 8.555 Å, c = 5.765 Å, β = 104.50 °
Li ×8 at 0.1641 0.8259 0.3326; neighbours 6 O at 1.99–2.22 Å
Li ×4 at 0.5000 0.1658 0.0000; neighbours 6 O at 2.05–2.20 Å
Fe ×4 at 0.6682 0.0000 0.8164; neighbours 6 O at 1.95–2.06 Å
Fe ×8 at 0.1669 0.8351 0.8298; neighbours 6 O at 1.85–1.96 Å
Ni ×4 at 0.5000 0.1629 0.5000; neighbours 6 O at 1.88–2.10 Å
Ni ×2 at 0.0000 0.0000 0.5000; neighbours 6 O at 2.01–2.04 Å
O ×4 at 0.4891 0.0000 0.2682; neighbours 2 Ni at 1.91 Å, 1 Fe at 1.95 Å, 2 Li at 2.13 Å
O ×8 at 0.3240 0.8230 0.9378; neighbours 3 Fe at 1.89–2.06 Å, 2 Li at 2.05–2.20 Å
O ×8 at 0.3317 0.8188 0.3960; neighbours 2 Fe at 1.85–1.98 Å, 2 Li at 1.99–2.09 Å, 1 Ni at 2.10 Å
O ×4 at 0.1713 0.0000 0.0577; neighbours 3 Fe at 1.92–2.00 Å, 2 Li at 2.19 Å
O ×4 at 0.1616 0.0000 0.6088; neighbours 2 Fe at 1.89 Å, 1 Ni at 2.01 Å, 2 Li at 2.19 Å
O ×8 at 0.9861 0.8187 0.2652; neighbours 2 Ni at 1.88–2.04 Å, 1 Fe at 1.91 Å, 2 Li at 2.05–2.22 Å
Volume 102.0 Å³ per formula unit, formation energy -402 kcal/mol

---

Li4Ni2Fe5O12
Space group P2_1 (No. 4), 46 atoms in the conventional cell
Cell: a = 5.073 Å, b = 8.730 Å, c = 9.606 Å, β = 99.45 °
Li ×2 at 0.4850 0.9021 0.2469; neighbours 6 O at 1.93–2.34 Å
Li ×2 at 0.0118 0.9160 0.7577; neighbours 6 O at 1.97–2.26 Å
Li ×2 at 0.7400 0.5837 0.0023; neighbours 6 O at 2.02–2.15 Å
Li ×2 at 0.9978 0.5905 0.7560; neighbours 6 O at 2.04–2.19 Å
Fe ×2 at 0.2444 0.9189 0.5025; neighbours 6 O at 1.99–2.06 Å
Fe ×2 at 0.7499 0.9251 0.9959; neighbours 6 O at 1.98–2.06 Å
Fe ×2 at 0.5059 0.7514 0.7573; neighbours 6 O at 1.92–2.10 Å
Fe ×2 at 0.2601 0.5786 0.4955; neighbours 6 O at 1.98–2.08 Å
Fe ×2 at 0.9821 0.7414 0.2393; neighbours 6 O at 1.91–2.14 Å
Ni ×2 at 0.2516 0.7502 0.0039; neighbours 6 O at 1.87–2.20 Å
Ni ×2 at 0.7472 0.7465 0.4954; neighbours 6 O at 2.02–2.16 Å
O ×2 at 0.3730 0.8980 0.8878; neighbours 1 Ni at 1.87 Å, 2 Fe at 1.99–2.03 Å, 2 Li at 2.05–2.07 Å
O ×2 at 0.6105 0.9086 0.6151; neighbours 3 Fe at 1.99–2.07 Å, 1 Ni at 2.02 Å, 1 Li at 2.26 Å
O ×2 at 0.3525 0.7536 0.3817; neighbours 3 Fe at 1.98–2.14 Å, 1 Li at 2.02 Å, 1 Ni at 2.12 Å
O ×2 at 0.6409 0.7671 0.1231; neighbours 2 Fe at 1.91–1.98 Å, 2 Li at 1.93–2.09 Å, 1 Ni at 2.12 Å
O ×2 at 0.8846 0.9150 0.3794; neighbours 3 Fe at 2.01–2.14 Å, 1 Ni at 2.04 Å, 2 Li at 2.16–2.21 Å
O ×2 at 0.1220 0.9012 0.1184; neighbours 1 Ni at 1.90 Å, 2 Fe at 2.02–2.06 Å, 3 Li at 2.04–2.19 Å
O ×2 at 0.8566 0.7613 0.8693; neighbours 2 Fe at 1.92–2.01 Å, 3 Li at 1.97–2.15 Å, 1 Ni at 2.20 Å
O ×2 at 0.3614 0.5984 0.8849; neighbours 1 Ni at 1.89 Å, 2 Fe at 2.03 Å, 3 Li at 2.05–2.34 Å
O ×2 at 0.6160 0.5832 0.6218; neighbours 3 Fe at 2.00–2.10 Å, 1 Ni at 2.05 Å, 2 Li at 2.14 Å
O ×2 at 0.1403 0.7477 0.6222; neighbours 3 Fe at 2.01–2.08 Å, 2 Li at 2.09–2.13 Å, 1 Ni at 2.16 Å
O ×2 at 0.8995 0.5813 0.3805; neighbours 3 Fe at 1.98–2.04 Å, 1 Ni at 2.04 Å, 1 Li at 2.06 Å
O ×2 at 0.1163 0.5956 0.1115; neighbours 1 Ni at 1.90 Å, 2 Fe at 1.97–1.99 Å, 2 Li at 2.02–2.17 Å
Volume 209.8 Å³ per formula unit, formation energy -927 kcal/mol